JNiZn, J = Ce, Sm, Dy and Er, space group P-62m (No. 189) (calculated, ±1.2 kcal/mol per atom)

- CeNiZn: a 7.106 Å, c 3.881 Å, volume per formula unit 56.6 Å³, formation energy from the elements −30 kcal/mol
- SmNiZn: a 7.039 Å, c 3.847 Å, volume per formula unit 55.0 Å³, formation energy from the elements −29 kcal/mol
- DyNiZn: a 6.971 Å, c 3.764 Å, volume per formula unit 52.8 Å³, formation energy from the elements −32 kcal/mol
- ErNiZn: a 6.926 Å, c 3.744 Å, volume per formula unit 51.8 Å³, formation energy from the elements −32 kcal/mol


Polymorphs of NiZn (±1.3 kJ/mol)

a) P4/mmm, 23.7 Å³ per formula unit, relative energy 0.0 kJ/mol; a = 2.753 Å, c = 3.123 Å
   Zn (0.000, 0.000, 0.500): 8 Ni at 2.50 Å, 4 Zn at 2.75 Å
   Ni (0.500, 0.500, 0.000): 8 Zn at 2.50 Å, 4 Ni at 2.75 Å
b) R-3m, 24.0 Å³ per formula unit, relative energy 25.1 kJ/mol; a = 2.630 Å, c = 12.043 Å
   Zn (0.333, 0.667, 0.167): 6 Ni at 2.52 Å, 6 Zn at 2.63 Å
   Ni (0.667, 0.333, 0.333): 6 Zn at 2.52 Å, 6 Ni at 2.63 Å
c) Pm-3m, 23.7 Å³ per formula unit, relative energy 0.5 kJ/mol; a = 2.871 Å
   Zn (0.500, 0.500, 0.500): 8 Ni at 2.49 Å, 6 Zn at 2.87 Å
   Ni (0.000, 0.000, 0.000): 8 Zn at 2.49 Å, 6 Ni at 2.87 Å


Crystal structures (±0.05 eV per atom)

LiNi2Zn
Space group Fm-3m (No. 225), 16 atoms in the conventional cell
Cell: a = 5.671 Å
Li ×4 at 0.5000 0.5000 0.0000; neighbours 8 Ni at 2.46 Å, 6 Zn at 2.84 Å
Zn ×4 at 0.5000 0.0000 0.0000; neighbours 8 Ni at 2.46 Å, 6 Li at 2.84 Å
Ni ×8 at 0.2500 0.2500 0.7500; neighbours 4 Zn at 2.46 Å, 4 Li at 2.46 Å, 6 Ni at 2.84 Å
Volume 45.6 Å³ per formula unit, formation energy −0.48 eV per formula unit
Same arrangement of atoms: Hf2VTc, MgDyCd2, MgPd2In, Tm2IrPd

MgV2N6S4Br4
Space group P1 (No. 1), 17 atoms in the conventional cell
Cell: a = 6.050 Å, b = 7.163 Å, c = 8.144 Å, α = 95.01 °, β = 98.70 °, γ = 108.23 °
Mg ×1 at 0.3283 0.5294 0.5429; neighbours 1 N at 2.11 Å, 2 Br at 2.45–2.49 Å
V ×1 at 0.2703 0.0256 0.1272; neighbours 3 N at 1.73–2.18 Å, 3 Br at 2.57–2.60 Å
V ×1 at 0.7478 0.9608 0.8736; neighbours 3 N at 1.75–2.18 Å, 3 Br at 2.57–2.61 Å
S ×1 at 0.7864 0.7335 0.2043; neighbours 2 N at 1.53–1.56 Å
S ×1 at 0.8081 0.1791 0.5516; neighbours 2 N at 1.59–1.69 Å
S ×1 at 0.2037 0.8350 0.4590; neighbours 2 N at 1.61–1.66 Å
S ×1 at 0.2378 0.2503 0.8027; neighbours 2 N at 1.53–1.59 Å
Br ×1 at 0.2656 0.3710 0.2523; neighbours 1 Mg at 2.45 Å, 1 V at 2.60 Å
Br ×1 at 0.6763 0.2280 0.0699; neighbours 2 V at 2.57 Å
Br ×1 at 0.3318 0.7536 0.9258; neighbours 2 V at 2.59–2.61 Å
Br ×1 at 0.7313 0.6241 0.7180; neighbours 1 Mg at 2.49 Å, 1 V at 2.59 Å
N ×1 at 0.3335 0.9426 0.3169; neighbours 1 S at 1.61 Å, 1 V at 1.73 Å
N ×1 at 0.6907 0.0546 0.6867; neighbours 1 S at 1.59 Å, 1 V at 1.75 Å
N ×1 at 0.0936 0.0999 0.9007; neighbours 1 S at 1.53 Å, 2 V at 1.98–2.18 Å
N ×1 at 0.9258 0.7024 0.3709; neighbours 2 S at 1.56–1.66 Å
N ×1 at 0.0964 0.2966 0.6385; neighbours 2 S at 1.59–1.69 Å, 1 Mg at 2.11 Å
N ×1 at 0.9206 0.8800 0.0982; neighbours 1 S at 1.53 Å, 2 V at 2.01–2.18 Å
Volume 327.9 Å³ per formula unit, formation energy −4.10 eV per formula unit

Na6CaSn3Si2P4O24
Space group P1 (No. 1), 40 atoms in the conventional cell
Cell: a = 8.878 Å, b = 8.918 Å, c = 8.919 Å, α = 60.35 °, β = 60.75 °, γ = 60.16 °
Na ×1 at 0.5126 0.4708 0.0034; neighbours 6 O at 2.38–2.87 Å
Na ×1 at 0.0010 0.9892 0.5036; neighbours 6 O at 2.32–2.50 Å
Na ×1 at 0.4320 0.7500 0.1997; neighbours 7 O at 2.31–3.04 Å
Na ×1 at 0.6197 0.2573 0.7362; neighbours 8 O at 2.29–3.03 Å
Na ×1 at 0.8700 0.6127 0.7791; neighbours 7 O at 2.23–2.73 Å
Na ×1 at 0.0889 0.4145 0.2470; neighbours 8 O at 2.32–2.92 Å
Ca ×1 at 0.8628 0.8531 0.9368; neighbours 6 O at 2.22–2.48 Å
Si ×1 at 0.7487 0.4461 0.2513; neighbours 4 O at 1.59–1.66 Å
Si ×1 at 0.2607 0.5331 0.7560; neighbours 4 O at 1.58–1.65 Å
Sn ×1 at 0.3555 0.3428 0.4483; neighbours 6 O at 1.94–2.08 Å
Sn ×1 at 0.1461 0.1551 0.0593; neighbours 6 O at 2.00–2.10 Å
Sn ×1 at 0.6437 0.6562 0.5579; neighbours 6 O at 2.00–2.12 Å
P ×1 at 0.0401 0.7515 0.2744; neighbours 4 O at 1.50–1.56 Å
P ×1 at 0.9625 0.2670 0.7297; neighbours 4 O at 1.50–1.55 Å
P ×1 at 0.4555 0.0596 0.2333; neighbours 4 O at 1.50–1.56 Å
P ×1 at 0.5245 0.9540 0.7497; neighbours 4 O at 1.51–1.55 Å
O ×1 at 0.5830 0.3961 0.2757; neighbours 1 Si at 1.63 Å, 1 Sn at 1.97 Å, 2 Na at 2.49–2.60 Å
O ×1 at 0.2853 0.0369 0.2467; neighbours 1 P at 1.56 Å, 1 Sn at 2.10 Å, 3 Na at 2.37–2.92 Å
O ×1 at 0.4304 0.5716 0.7410; neighbours 1 Si at 1.64 Å, 1 Sn at 2.00 Å, 2 Na at 2.40–2.46 Å
O ×1 at 0.6938 0.9781 0.7236; neighbours 1 P at 1.51 Å, 3 Na at 2.29–2.72 Å, 1 Ca at 2.48 Å
O ×1 at 0.8809 0.7180 0.4559; neighbours 1 P at 1.55 Å, 1 Sn at 2.09 Å, 1 Na at 2.52 Å
O ×1 at 0.0139 0.7355 0.1299; neighbours 1 P at 1.50 Å, 1 Ca at 2.22 Å, 1 Na at 2.36 Å
O ×1 at 0.0982 0.3386 0.5459; neighbours 1 P at 1.53 Å, 1 Sn at 2.02 Å, 1 Na at 2.44 Å
O ×1 at 0.0154 0.2391 0.8845; neighbours 1 P at 1.54 Å, 1 Sn at 2.02 Å, 1 Na at 2.73 Å
O ×1 at 0.3866 0.2418 0.2656; neighbours 1 P at 1.55 Å, 1 Sn at 2.08 Å, 2 Na at 2.35–2.43 Å
O ×1 at 0.9352 0.2675 0.2453; neighbours 1 Si at 1.63 Å, 1 Sn at 2.00 Å, 2 Na at 2.32–2.45 Å
O ×1 at 0.5733 0.7574 0.7596; neighbours 1 P at 1.55 Å, 1 Sn at 2.09 Å, 2 Na at 2.34–2.51 Å
O ×1 at 0.0865 0.7094 0.7244; neighbours 1 Si at 1.58 Å, 2 Na at 2.23–2.32 Å, 1 Ca at 2.32 Å
O ×1 at 0.5270 0.8881 0.3823; neighbours 1 P at 1.53 Å, 1 Sn at 2.01 Å, 1 Na at 3.04 Å
O ×1 at 0.7544 0.6222 0.0722; neighbours 1 Si at 1.59 Å, 1 Ca at 2.24 Å, 2 Na at 2.32–2.37 Å
O ×1 at 0.4465 0.0813 0.5937; neighbours 1 P at 1.52 Å, 1 Sn at 1.98 Å
O ×1 at 0.2182 0.3744 0.9579; neighbours 1 Si at 1.65 Å, 1 Sn at 2.00 Å, 2 Na at 2.39–3.03 Å
O ×1 at 0.5975 0.0717 0.0483; neighbours 1 P at 1.50 Å, 1 Ca at 2.32 Å, 1 Na at 2.40 Å
O ×1 at 0.7232 0.4900 0.4239; neighbours 1 Si at 1.66 Å, 1 Sn at 2.00 Å, 2 Na at 2.57–2.71 Å
O ×1 at 0.3743 0.9770 0.9324; neighbours 1 P at 1.55 Å, 1 Sn at 2.06 Å, 1 Na at 2.33 Å
O ×1 at 0.3518 0.4209 0.6179; neighbours 1 Si at 1.62 Å, 1 Sn at 1.94 Å, 1 Na at 2.52 Å
O ×1 at 0.2291 0.6061 0.2955; neighbours 1 P at 1.56 Å, 1 Sn at 2.08 Å, 3 Na at 2.31–2.87 Å
O ×1 at 0.0524 0.9348 0.2316; neighbours 1 P at 1.53 Å, 1 Sn at 2.07 Å, 2 Na at 2.49–2.86 Å
O ×1 at 0.7747 0.4250 0.7445; neighbours 1 P at 1.55 Å, 1 Sn at 2.12 Å, 3 Na at 2.38–2.53 Å
O ×1 at 0.9443 0.1057 0.7363; neighbours 1 P at 1.50 Å, 1 Ca at 2.27 Å, 2 Na at 2.50 Å
Volume 504.1 Å³ per formula unit, formation energy −101.74 eV per formula unit


Polymorphs of ZnNi2O4 (±7 meV/atom)

1) Imma, 69.5 Å³ per formula unit, relative energy 145 meV/atom; a = 5.745 Å, b = 5.899 Å, c = 8.198 Å
   Zn: 6 O at 2.02–2.12 Å
   Ni: 4 to 6 O at 1.88–1.96 Å
   O: 2 to 3 Ni at 1.88–1.96 Å, 1 to 2 Zn at 2.02–2.12 Å

2) Cm, 68.9 Å³ per formula unit, relative energy 59 meV/atom; a = 9.983 Å, b = 5.770 Å, c = 5.860 Å, β = 125.3 °
   Zn: 4 to 6 O at 1.93–2.08 Å
   Ni: 4 to 6 O at 1.87–2.09 Å
   O: 2 to 4 Ni at 1.87–2.09 Å, 0 to 2 Zn at 1.93–2.08 Å

3) I4_1/a, 68.2 Å³ per formula unit, relative energy 0 meV/atom; a = 5.853 Å, c = 7.966 Å
   Zn: 4 O at 1.96 Å
   Ni: 6 O at 1.88–2.08 Å
   O: 3 Ni at 1.88–2.08 Å, 1 Zn at 1.96 Å

4) P-1, 71.1 Å³ per formula unit, relative energy 118 meV/atom; a = 4.895 Å, b = 5.767 Å, c = 10.238 Å, α = 82.2 °, β = 83.4 °, γ = 89.3 °
   Zn: 5 O at 1.96–2.22 Å
   Ni: 6 O at 1.86–2.28 Å
   O: 3 Ni at 1.86–2.28 Å, 1 to 2 Zn at 1.96–2.22 Å


Crystal structure (±0.03 eV/atom)

### Zn3Ni2Mn4O12
Space group C2/c (No. 15), 84 atoms in the conventional cell
Cell: a = 8.316 Å, b = 8.388 Å, c = 12.979 Å, β = 108.24 °
Mn ×4 at 0.7500 0.2500 0.5000; neighbours 6 O at 1.91–2.13 Å
Mn ×4 at 0.5000 0.0000 0.0000; neighbours 6 O at 1.90–2.14 Å
Mn ×8 at 0.8370 0.9940 0.6651; neighbours 6 O at 1.87–1.95 Å
Zn ×8 at 0.8408 0.1382 0.9159; neighbours 4 O at 1.95–1.99 Å
Zn ×4 at 0.5000 0.1329 0.2500; neighbours 4 O at 1.97–1.99 Å
Ni ×8 at 0.5863 0.7531 0.1680; neighbours 6 O at 2.00–2.09 Å
O ×8 at 0.9258 0.0050 0.3217; neighbours 2 Mn at 1.93 Å, 1 Zn at 1.99 Å, 1 Ni at 2.09 Å
O ×8 at 0.2373 0.9965 0.9870; neighbours 3 Mn at 1.87–2.14 Å, 1 Zn at 1.95 Å
O ×8 at 0.6030 0.0008 0.6606; neighbours 2 Mn at 1.93–1.99 Å, 1 Zn at 1.99 Å, 1 Ni at 2.07 Å
O ×8 at 0.3445 0.7288 0.1705; neighbours 1 Mn at 1.87 Å, 1 Zn at 1.95 Å, 2 Ni at 2.00–2.03 Å
O ×8 at 0.6743 0.7258 0.8433; neighbours 2 Mn at 1.94 Å, 1 Zn at 1.97 Å, 1 Ni at 2.05 Å
O ×8 at 0.5232 0.2256 0.5039; neighbours 2 Mn at 1.90 Å, 1 Zn at 1.96 Å, 1 Ni at 2.04 Å
Volume 215.0 Å³ per formula unit, formation energy -1.833 eV/atom


Polymorphs of Ni3Zn (±3 kJ/mol)

a) Pm-3m, 44.8 Å³ per formula unit, energy above the lowest 1.4 kJ/mol
   Zn: 12 Ni at 2.51 Å
   Ni: 8 Ni at 2.51 Å, 4 Zn at 2.51 Å
b) I4/mmm, 44.8 Å³ per formula unit, energy above the lowest 0.0 kJ/mol
   Zn: 12 Ni at 2.50–2.54 Å
   Ni: 8 Ni at 2.50–2.54 Å, 4 Zn at 2.50 Å
   Ni: 8 Ni at 2.50 Å, 4 Zn at 2.54 Å